Lowest-energy products of mixtures of solids, 0 K (calculated)

3 CuO + 2 Sc = 3 Cu + Sc2O3   -348 ± 4 kcal/mol
3 RuF4 + 4 Eu = 3 Ru + 4 EuF3   -969 ± 9 kcal/mol
2 RbI + FeI2 = Rb2FeI4   -1 ± 1.2 kcal/mol
NdCl3 + VCl5: no products of lower energy found
TbCl3 + NdCl3: no products of lower energy found
Sb2Te3 + CaTe: no products of lower energy found

CuLO3 (Pm-3m), L = Pr, Sm, Ho and Er (±0.7 kcal/mol per atom)

compound: CuPrO3, CuSmO3, CuHoO3, CuErO3
a (Å): 3.792, 3.764, 3.731, 3.726
volume per formula unit (Å³): 54.5, 53.3, 51.9, 51.7
L–O distance (Å): 2.68, 2.66, 2.64, 2.63
formation energy from the elements (kcal/mol): -250, -243, -235, -233

Reaction energies between solids at 0 K

2 CuO + Y2O3 → Cu2Y2O5   1 ± 3 kcal/mol
SnS2 + Nd2S3 → Nd2SnS5   -5 ± 4 kcal/mol

Lowest-energy products of mixtures of solids, 0 K

CuO + 2 SrO = Sr2CuO3
Formation energies (kJ/mol): CuO -155; SrO -593; Sr2CuO3 -1378.
ΔE = 1×(-1378) − 1×(-155) − 2×(-593) = -37 ± 10 kJ/mol

Ca3N2 + UN2 = Ca3UN4
Formation energies (kJ/mol): Ca3N2 -407; UN2 -398; Ca3UN4 -1063.
ΔE = 1×(-1063) − 1×(-407) − 1×(-398) = -258 ± 30 kJ/mol

Ce2S3 + SnS: no products of lower energy found

RhI3 + AcI3: no products of lower energy found

3 PdBr2 + 4 Hg = 3 HgBr2 + Pd3Hg
Formation energies (kJ/mol): PdBr2 -112.1; Hg 0.0; HgBr2 -162.7; Pd3Hg -93.3.
ΔE = 3×(-162.7) + 1×(-93.3) − 3×(-112.1) − 4×(0.0) ≈ -245 ± 20 kJ/mol

RuS2 + SrS: no products of lower energy found